Crystal structures (computed, machine-learned potential, ±0.05 eV per atom)

### Li6NiO4
Space group P2_1/m (No. 11), 44 atoms in the conventional cell
Cell: a = 7.943 Å, b = 6.493 Å, c = 7.943 Å, β = 109.72 °
Li ×2; neighbours 4 O at 1.86–1.96 Å
Li ×2; neighbours 4 O at 1.89–1.95 Å
Li ×2; neighbours 4 O at 1.87–1.93 Å
Li ×2; neighbours 4 O at 1.87–1.95 Å
Li ×4; neighbours 4 O at 1.97–2.06 Å
Li ×4; neighbours 4 O at 1.95–2.09 Å
Li ×4; neighbours 4 O at 1.97–2.06 Å
Li ×4; neighbours 4 O at 1.94–2.09 Å
Ni ×2; neighbours 4 O at 1.96 Å
Ni ×2; neighbours 4 O at 1.96 Å
O ×2; neighbours 6 Li at 1.87–2.06 Å, 1 Ni at 1.97 Å
O ×2; neighbours 6 Li at 1.89–2.08 Å, 1 Ni at 1.96 Å
O ×2; neighbours 6 Li at 1.89–2.06 Å, 1 Ni at 1.97 Å
O ×2; neighbours 6 Li at 1.87–2.08 Å, 1 Ni at 1.96 Å
O ×4; neighbours 6 Li at 1.86–2.09 Å, 1 Ni at 1.96 Å
O ×4; neighbours 6 Li at 1.89–2.09 Å, 1 Ni at 1.97 Å
Volume 96.4 Å³ per formula unit, formation energy -20.74 eV per formula unit

---

### YRh2B2C
Space group I4/mmm (No. 139), 12 atoms in the conventional cell
Cell: a = 3.758 Å, c = 10.280 Å
Y ×2; neighbours 4 C at 2.66 Å, 8 B at 3.05 Å, 8 Rh at 3.18 Å, 4 Y at 3.76 Å
B ×4; neighbours 1 C at 1.49 Å, 4 Rh at 2.17 Å, 4 Y at 3.05 Å
Rh ×4; neighbours 4 B at 2.17 Å, 4 Rh at 2.66 Å, 4 Y at 3.18 Å
C ×2; neighbours 2 B at 1.49 Å, 4 Y at 2.66 Å
Volume 72.6 Å³ per formula unit, formation energy -3.66 eV per formula unit
Same arrangement of atoms: LaIr2B2C, LaPt2B2C, DyRh2B2C, NdRh2B2C

---

### AgBiO2
Space group P2_1/m (No. 11), 8 atoms in the conventional cell
Cell: a = 5.732 Å, b = 3.487 Å, c = 6.789 Å, β = 98.75 °
Ag ×2; neighbours 2 O at 2.08–2.09 Å
Bi ×2; neighbours 5 O at 2.08–2.49 Å
O ×2; neighbours 1 Ag at 2.08 Å, 2 Bi at 2.20 Å
O ×2; neighbours 3 Bi at 2.08–2.49 Å, 1 Ag at 2.09 Å
Volume 67.0 Å³ per formula unit, formation energy -3.04 eV per formula unit

---

### HgVO3
Space group Pm-3m (No. 221), 5 atoms in the conventional cell
Cell: a = 3.785 Å
V ×1; neighbours 6 O at 1.89 Å
Hg ×1; neighbours 12 O at 2.68 Å
O ×3; neighbours 2 V at 1.89 Å, 4 Hg at 2.68 Å
Volume 54.2 Å³ per formula unit, formation energy -7.61 eV per formula unit
Same arrangement of atoms: SrTmO3, RbSrO3, PmTiO3, MgAlO3

---

### Na14Al4Hf4Si9S3O48
Space group P1 (No. 1), 246 atoms in the conventional cell
Cell: a = 8.867 Å, b = 15.376 Å, c = 21.661 Å, α = 90.74 °, β = 90.05 °, γ = 90.05 °
Na: neighbours 5 to 8 O at 2.27–3.04 Å
Hf: neighbours 6 O at 1.93–2.31 Å
Al: neighbours 5 to 6 O at 1.74–2.27 Å
Si: neighbours 4 O at 1.60–1.67 Å
S: neighbours 4 O at 1.44–1.51 Å
O: neighbours 0 to 1 Si at 1.60–1.67 Å, 0 to 1 Al at 1.74–2.27 Å, 0 to 3 Na at 2.27–3.04 Å, 0 to 1 S at 1.44–1.51 Å, 0 to 1 Hf at 1.93–2.31 Å
Volume 984.4 Å³ per formula unit, formation energy -232.47 eV per formula unit

---

### Na2HgRhF6
Space group Fm-3m (No. 225), 40 atoms in the conventional cell
Cell: a = 8.647 Å
Na ×8
Hg ×4; neighbours 6 F at 2.33 Å
Rh ×4; neighbours 6 F at 2.00 Å
F ×24; neighbours 1 Rh at 2.00 Å, 1 Hg at 2.33 Å
Volume 161.6 Å³ per formula unit, formation energy -18.25 eV per formula unit
Same arrangement of atoms: Na2CuDyCl6, Na2LiTlBr6